# Crystal structures (calculated, ±0.9 kcal/mol per atom)

Pr5WTe7Cl3O23
Space group C2 (No. 5), 156 atoms in the conventional cell
Cell: a = 7.644 Å, b = 18.155 Å, c = 18.167 Å, β = 96.93 °
Pr ×2 at 0.0000 0.2408 0.0000; neighbours 8 O at 2.34–2.67 Å, 1 Cl at 3.66 Å
Pr ×2 at 0.5000 0.2570 0.0000; neighbours 8 O at 2.37–2.65 Å
Pr ×4 at 0.0614 0.2421 0.2380; neighbours 11 O at 2.39–3.13 Å
Pr ×4 at 0.5600 0.2563 0.2373; neighbours 11 O at 2.38–3.25 Å
Pr ×4 at 0.3675 0.1110 0.3627; neighbours 7 O at 2.36–2.54 Å, 2 Cl at 3.02–3.79 Å
Pr ×4 at 0.8666 0.3890 0.3622; neighbours 7 O at 2.36–2.54 Å, 2 Cl at 3.02–3.76 Å
Te ×4 at 0.8700 0.1691 0.3901; neighbours 3 O at 1.86–1.89 Å
Te ×4 at 0.3713 0.3318 0.3886; neighbours 3 O at 1.86–1.89 Å
Te ×4 at 0.0016 0.0004 0.2612; neighbours 3 O at 1.87–1.89 Å
Te ×4 at 0.2549 0.1054 0.1412; neighbours 4 O at 1.86–2.15 Å
Te ×4 at 0.7588 0.3942 0.1416; neighbours 4 O at 1.85–2.14 Å
Te ×4 at 0.7151 0.1200 0.1140; neighbours 3 O at 1.86–1.94 Å
Te ×4 at 0.2134 0.3799 0.1150; neighbours 3 O at 1.86–1.94 Å
W ×4 at 0.2358 0.4994 0.4769; neighbours 5 O at 1.74–2.77 Å
Cl ×4 at 0.0601 0.4985 0.2159; neighbours 2 Pr at 3.76–3.79 Å
Cl ×2 at 0.0000 0.4971 0.0000
Cl ×2 at 0.5000 0.1975 0.5000; neighbours 2 Pr at 3.02 Å
Cl ×2 at 0.0000 0.3029 0.5000; neighbours 2 Pr at 3.02 Å
Cl ×2 at 0.0000 0.0390 0.0000; neighbours 1 Pr at 3.66 Å
O ×4 at 0.1157 0.1869 0.1137; neighbours 1 Te at 1.86 Å, 2 Pr at 2.36–2.55 Å
O ×4 at 0.6116 0.3157 0.1122; neighbours 1 Te at 1.85 Å, 2 Pr at 2.37–2.59 Å
O ×4 at 0.0342 0.0758 0.1920; neighbours 2 Te at 1.89–2.09 Å, 1 Pr at 3.13 Å
O ×4 at 0.5360 0.4285 0.1891; neighbours 2 Te at 1.89–2.09 Å, 1 Pr at 3.25 Å
O ×4 at 0.8427 0.2584 0.3367; neighbours 1 Te at 1.89 Å, 3 Pr at 2.42–2.64 Å
O ×4 at 0.3492 0.2415 0.3367; neighbours 1 Te at 1.89 Å, 3 Pr at 2.42–2.67 Å
O ×4 at 0.7870 0.1873 0.1902; neighbours 1 Te at 1.88 Å, 2 Pr at 2.38 Å
O ×4 at 0.2878 0.3128 0.1906; neighbours 1 Te at 1.87 Å, 2 Pr at 2.38 Å
O ×4 at 0.0139 0.4994 0.4243; neighbours 2 W at 1.84–2.77 Å, 2 Pr at 2.50 Å
O ×4 at 0.6595 0.1354 0.3396; neighbours 1 Te at 1.86 Å, 2 Pr at 2.36–2.92 Å
O ×4 at 0.1570 0.3618 0.3384; neighbours 1 Te at 1.86 Å, 2 Pr at 2.36–2.87 Å
O ×4 at 0.0424 0.1394 0.3304; neighbours 1 Te at 1.88 Å, 2 Pr at 2.52 Å
O ×4 at 0.5401 0.3625 0.3277; neighbours 1 Te at 1.88 Å, 2 Pr at 2.54 Å
O ×4 at 0.4813 0.1627 0.1098; neighbours 2 Te at 1.94–2.15 Å, 2 Pr at 2.65–2.88 Å
O ×4 at 0.9814 0.3360 0.1107; neighbours 2 Te at 1.94–2.14 Å, 2 Pr at 2.67–2.88 Å
O ×4 at 0.3860 0.4986 0.4119; neighbours 1 W at 1.74 Å
O ×4 at 0.3297 0.1521 0.2330; neighbours 1 Te at 1.90 Å, 3 Pr at 2.46–2.63 Å
O ×4 at 0.8278 0.3475 0.2328; neighbours 1 Te at 1.88 Å, 3 Pr at 2.45–2.64 Å
O ×4 at 0.2787 0.4186 0.5310; neighbours 1 W at 1.77 Å, 1 Pr at 2.41 Å
O ×4 at 0.7784 0.0807 0.5302; neighbours 1 W at 1.77 Å, 1 Pr at 2.42 Å
O ×4 at 0.7519 0.1804 0.0347; neighbours 1 Te at 1.86 Å, 2 Pr at 2.34–2.40 Å
O ×4 at 0.2537 0.3231 0.0332; neighbours 1 Te at 1.86 Å, 2 Pr at 2.37–2.46 Å
O ×4 at 0.2311 0.0003 0.3097; neighbours 1 Te at 1.87 Å, 2 Pr at 2.41 Å
Volume 625.7 Å³ per formula unit, formation energy -1994 kcal/mol

---

Pr3UCl3O6
Space group P6_3/m (No. 176), 26 atoms in the conventional cell
Cell: a = 9.332 Å, c = 5.515 Å
Pr ×6 at 0.6885 0.5964 0.2500; neighbours 6 O at 2.40–2.62 Å, 4 Cl at 2.96–3.06 Å
U ×2 at 0.6667 0.3333 0.7500; neighbours 6 O at 2.08 Å, 3 Cl at 3.45 Å
Cl ×6 at 0.7532 0.9414 0.2500; neighbours 4 Pr at 2.96–3.06 Å, 1 U at 3.45 Å
O ×12 at 0.6355 0.1510 0.5045; neighbours 1 U at 2.08 Å, 3 Pr at 2.40–2.62 Å
Volume 208.0 Å³ per formula unit, formation energy -1027 kcal/mol
Same arrangement of atoms: La3UCl3O6, Nd3UCl3O6

---

PtCl6O2
Space group Fm-3m (No. 225), 36 atoms in the conventional cell
Cell: a = 9.196 Å
Pt ×4 at 0.0000 0.0000 0.5000; neighbours 6 Cl at 2.29 Å
Cl ×24 at 0.5000 0.0000 0.7515; neighbours 1 Pt at 2.29 Å
O ×8 at 0.2500 0.7500 0.7500
Volume 194.4 Å³ per formula unit, formation energy 107 kcal/mol
Same arrangement of atoms: PtN2Cl6, ReN2Br6, MoN2Cl6, TeN2Br6

---

Pt2Cl8O7
Space group Pbcn (No. 60), 68 atoms in the conventional cell
Cell: a = 7.232 Å, b = 8.874 Å, c = 19.424 Å
Pt ×8 at 0.6007 0.4464 0.6309; neighbours 3 O at 2.02–2.07 Å, 3 Cl at 2.24–2.51 Å
Cl ×8 at 0.6908 0.9854 0.9138; neighbours 1 O at 1.62 Å
Cl ×8 at 0.4367 0.2506 0.6726; neighbours 1 Pt at 2.25 Å
Cl ×8 at 0.7801 0.2671 0.5568; neighbours 1 O at 1.64 Å, 1 Pt at 2.51 Å
Cl ×8 at 0.8359 0.4254 0.7051; neighbours 1 Pt at 2.24 Å
O ×4 at 0.0000 0.1501 0.7500; neighbours 2 O at 1.37 Å
O ×8 at 0.4360 0.5682 0.6951; neighbours 1 O at 1.37 Å, 1 Pt at 2.04 Å
O ×8 at 0.4026 0.4831 0.5597; neighbours 1 Cl at 1.62 Å, 1 Pt at 2.02 Å
O ×8 at 0.7731 0.5951 0.5799; neighbours 1 Cl at 1.64 Å, 1 Pt at 2.07 Å
Volume 311.6 Å³ per formula unit, formation energy 29 kcal/mol

---

PtCl4O5
Space group P1 (No. 1), 20 atoms in the conventional cell
Cell: a = 6.540 Å, b = 6.557 Å, c = 10.896 Å, α = 90.86 °, β = 91.86 °, γ = 108.14 °
Pt ×1 at 0.1355 0.8548 0.8889; neighbours 2 O at 1.82–2.48 Å, 4 Cl at 2.25–2.31 Å
Pt ×1 at 0.8373 0.1222 0.3871; neighbours 2 O at 1.82–2.48 Å, 4 Cl at 2.25–2.31 Å
Cl ×1 at 0.4705 0.1023 0.8718; neighbours 1 Pt at 2.30 Å
Cl ×1 at 0.0814 0.4572 0.3648; neighbours 1 Pt at 2.30 Å
Cl ×1 at 0.7932 0.6115 0.8893; neighbours 1 Pt at 2.31 Å
Cl ×1 at 0.5963 0.7800 0.3929; neighbours 1 Pt at 2.31 Å
Cl ×1 at 0.1092 0.9814 0.3620; neighbours 1 Pt at 2.27 Å
Cl ×1 at 0.9917 0.1242 0.8604; neighbours 1 Pt at 2.27 Å
Cl ×1 at 0.1473 0.8918 0.0946; neighbours 1 Pt at 2.25 Å
Cl ×1 at 0.8802 0.1398 0.5928; neighbours 1 Pt at 2.25 Å
O ×1 at 0.1279 0.7994 0.6632; neighbours 1 O at 1.20 Å, 1 Pt at 2.48 Å
O ×1 at 0.7772 0.1061 0.1608; neighbours 1 O at 1.20 Å, 1 Pt at 2.48 Å
O ×1 at 0.6181 0.2372 0.3868; neighbours 1 Pt at 1.82 Å
O ×1 at 0.2536 0.6382 0.8910; neighbours 1 Pt at 1.82 Å
O ×1 at 0.4570 0.3735 0.6055; neighbours 1 O at 1.21 Å
O ×1 at 0.3735 0.4601 0.1084; neighbours 1 O at 1.21 Å
O ×1 at 0.5178 0.4060 0.1546; neighbours 1 O at 1.21 Å
O ×1 at 0.3940 0.5045 0.6578; neighbours 1 O at 1.21 Å
O ×1 at 0.9721 0.6741 0.6122; neighbours 1 O at 1.20 Å
O ×1 at 0.6710 0.9405 0.1104; neighbours 1 O at 1.20 Å
Volume 221.8 Å³ per formula unit, formation energy 10 kcal/mol

---

PuClO
Space group P4/nmm (No. 129), 6 atoms in the conventional cell, origin choice 2
Cell: a = 3.989 Å, c = 6.752 Å
Pu ×2 at 0.2500 0.2500 0.8214; neighbours 4 O at 2.33 Å, 5 Cl at 3.05–3.10 Å
Cl ×2 at 0.7500 0.7500 0.6298; neighbours 5 Pu at 3.05–3.10 Å
O ×2 at 0.7500 0.2500 0.0000; neighbours 4 Pu at 2.33 Å
Volume 53.7 Å³ per formula unit, formation energy -222 kcal/mol
Same arrangement of atoms: ZrSO